Relaxed crystal structures (calculated, ±0.05 eV per atom)

### Si3As
Space group Pmmn (No. 59), 8 atoms in the conventional cell, origin choice 2
Cell: a = 4.860 Å, b = 4.945 Å, c = 5.864 Å
Si ×2 at 0.7500 0.2500 0.9068; neighbours 1 As at 2.44 Å, 4 Si at 2.48–2.55 Å
Si ×2 at 0.2500 0.2500 0.9887; neighbours 5 Si at 2.38–2.55 Å
Si ×2 at 0.2500 0.2500 0.3952; neighbours 1 Si at 2.38 Å, 4 As at 2.49–2.56 Å
As ×2 at 0.2500 0.7500 0.5091; neighbours 5 Si at 2.44–2.56 Å
Volume 70.5 Å³ per formula unit, formation energy 1.20 eV per formula unit

### Si3As
Space group Fm-3m (No. 225), 16 atoms in the conventional cell
Cell: a = 6.304 Å
Si ×8 at 0.2500 0.2500 0.7500; neighbours 4 As at 2.73 Å
Si ×4 at 0.0000 0.0000 0.0000
As ×4 at 0.0000 0.0000 0.5000; neighbours 8 Si at 2.73 Å
Volume 62.6 Å³ per formula unit, formation energy 2.59 eV per formula unit

### SiAs3
Space group P6_3/mmc (No. 194), 8 atoms in the conventional cell
Cell: a = 7.516 Å, c = 4.233 Å
Si ×2 at 0.6667 0.3333 0.2500; neighbours 6 As at 2.56 Å
As ×6 at 0.4458 0.2229 0.7500; neighbours 2 As at 2.49 Å, 2 Si at 2.56 Å
Volume 103.6 Å³ per formula unit, formation energy 1.76 eV per formula unit

### SiAs3
Space group Pm (No. 6), 4 atoms in the conventional cell
Cell: a = 4.016 Å, b = 3.681 Å, c = 5.468 Å, β = 97.42 °
Si ×1 at 0.9232 0.0000 0.9770; neighbours 3 As at 2.44 Å
As ×1 at 0.4172 0.5000 0.4758; neighbours 3 As at 2.45–2.48 Å
As ×1 at 0.8329 0.0000 0.5240; neighbours 1 Si at 2.46 Å, 2 As at 2.48 Å
As ×1 at 0.3267 0.5000 0.0232; neighbours 2 Si at 2.44 Å, 1 As at 2.45 Å
Volume 80.2 Å³ per formula unit, formation energy 0.38 eV per formula unit

### SiAs3
Space group P6_3/mmc (No. 194), 8 atoms in the conventional cell
Cell: a = 7.525 Å, c = 4.233 Å
Si ×2 at 0.6667 0.3333 0.2500; neighbours 6 As at 2.56 Å
As ×6 at 0.4461 0.2231 0.7500; neighbours 2 As at 2.49 Å, 2 Si at 2.56 Å
Volume 103.8 Å³ per formula unit, formation energy 1.76 eV per formula unit

### Sr3Si2As4
Space group C2/c (No. 15), 36 atoms in the conventional cell
Cell: a = 9.173 Å, b = 16.770 Å, c = 7.346 Å, β = 122.49 °
Sr ×4 at 0.0000 0.0582 0.7500; neighbours 6 As at 3.11–3.16 Å, 2 Si at 3.60 Å, 9 Sr at 4.10–4.59 Å
Sr ×4 at 0.0000 0.4345 0.2500; neighbours 6 As at 3.12–3.30 Å, 9 Sr at 4.16–4.59 Å
Sr ×4 at 0.0000 0.1863 0.2500; neighbours 6 As at 3.09–3.30 Å, 2 Si at 3.62 Å, 8 Sr at 4.10–4.58 Å
Si ×8 at 0.6511 0.1789 0.3437; neighbours 3 As at 2.32–2.41 Å, 1 Si at 2.34 Å, 2 Sr at 3.60 Å
As ×8 at 0.7466 0.3032 0.2811; neighbours 2 Si at 2.40 Å, 4 Sr at 3.14–3.30 Å
As ×8 at 0.2547 0.0662 0.2483; neighbours 1 Si at 2.32 Å, 5 Sr at 3.09–3.15 Å
Volume 238.3 Å³ per formula unit, formation energy -8.67 eV per formula unit

### Ta2SiAs2
Space group Fmm2 (No. 42), 20 atoms in the conventional cell
Cell: a = 3.502 Å, b = 21.774 Å, c = 4.707 Å
Ta ×8 at 0.5000 0.9119 0.5257; neighbours 4 As at 2.61–3.10 Å, 4 Si at 2.64–3.42 Å, 7 Ta at 2.93–3.84 Å
Si ×4 at 0.5000 0.5000 0.4249; neighbours 8 Ta at 2.64–3.42 Å
As ×8 at 0.5000 0.6772 0.5113; neighbours 4 Ta at 2.61–3.10 Å
Volume 89.7 Å³ per formula unit, formation energy -1.08 eV per formula unit

### Zr2SiAsTe2
Space group P-4m2 (No. 115), 6 atoms in the conventional cell
Cell: a = 3.723 Å, c = 9.628 Å
Zr ×2 at 0.5000 0.0000 0.2847; neighbours 2 Si at 2.79 Å, 2 As at 2.79 Å, 4 Te at 2.95 Å, 4 Zr at 3.72 Å
Si ×1 at 0.5000 0.5000 0.5000; neighbours 4 As at 2.63 Å, 4 Zr at 2.79 Å
Te ×2 at 0.5000 0.0000 0.8540; neighbours 4 Zr at 2.95 Å
As ×1 at 0.0000 0.0000 0.5000; neighbours 4 Si at 2.63 Å, 4 Zr at 2.79 Å
Volume 133.4 Å³ per formula unit, formation energy -5.83 eV per formula unit